Relaxed crystal structures (calculated, ±0.05 eV/atom)

WRu3
Space group P6_3/mmc (No. 194), 8 atoms in the conventional cell
Cell: a = 5.457 Å, c = 4.331 Å
Ru ×6 at 0.1667 0.3334 0.2500; neighbours 4 W at 2.68–2.73 Å, 8 Ru at 2.68–2.73 Å
W ×2 at 0.3333 0.6667 0.7500; neighbours 12 Ru at 2.68–2.73 Å, 6 W at 3.82 Å
Volume 55.9 Å³ per formula unit, formation energy -0.049 eV/atom
Same arrangement of atoms: Be3Co, AcNd3, CeSm3

---

MgMnVP2O8F2
Space group P-1 (No. 2), 15 atoms in the conventional cell
Cell: a = 5.178 Å, b = 5.344 Å, c = 7.236 Å, α = 69.08 °, β = 70.37 °, γ = 89.26 °
Mg ×1 at 0.5000 0.0000 0.5000; neighbours 4 O at 2.01 Å, 2 F at 2.01 Å
Mn ×1 at 0.5000 0.5000 0.5000; neighbours 4 O at 2.08 Å, 2 F at 2.15 Å
V ×1 at 0.0000 0.0000 0.0000; neighbours 4 O at 1.83–1.97 Å, 2 F at 1.94 Å
P ×2 at 0.1136 0.3658 0.2469; neighbours 4 O at 1.52–1.57 Å
O ×2 at 0.1560 0.1771 0.1178; neighbours 1 P at 1.57 Å, 1 V at 1.83 Å
O ×2 at 0.8208 0.2797 0.4108; neighbours 1 P at 1.53 Å, 1 Mg at 2.02 Å, 1 Mn at 2.08 Å
O ×2 at 0.3282 0.3110 0.3523; neighbours 1 P at 1.52 Å, 1 Mg at 2.01 Å, 1 Mn at 2.09 Å
O ×2 at 0.8454 0.3371 0.8928; neighbours 1 P at 1.52 Å, 1 V at 1.97 Å
F ×2 at 0.3305 0.1124 0.7479; neighbours 1 V at 1.94 Å, 1 Mg at 2.01 Å, 1 Mn at 2.15 Å
Volume 174.8 Å³ per formula unit, formation energy -2.714 eV/atom

---

Dy2Rh3Si5
Space group C2/c (No. 15), 40 atoms in the conventional cell
Cell: a = 11.013 Å, b = 11.714 Å, c = 5.633 Å, β = 118.22 °
Dy ×8 at 0.2675 0.1341 0.7610; neighbours 10 Si at 2.96–3.29 Å, 7 Rh at 3.04–3.46 Å, 4 Dy at 3.88–4.22 Å
Si ×8 at 0.8368 0.8965 0.8368; neighbours 3 Rh at 2.34–2.47 Å, 2 Si at 2.50 Å, 4 Dy at 2.96–3.15 Å
Si ×4 at 0.5000 0.7097 0.7500; neighbours 3 Rh at 2.34–2.44 Å, 2 Si at 2.50 Å, 4 Dy at 3.05–3.29 Å
Si ×4 at 0.5000 0.0119 0.7500; neighbours 4 Rh at 2.36–2.40 Å, 4 Dy at 2.96–3.22 Å
Si ×4 at 0.5000 0.2765 0.7500; neighbours 3 Rh at 2.46–2.64 Å, 2 Si at 2.51 Å, 4 Dy at 3.08–3.17 Å
Rh ×8 at 0.5997 0.8597 0.6269; neighbours 5 Si at 2.34–2.46 Å, 5 Dy at 3.04–3.46 Å, 1 Rh at 3.10 Å
Rh ×4 at 0.5000 0.5018 0.7500; neighbours 6 Si at 2.41–2.64 Å, 2 Rh at 2.82 Å, 4 Dy at 3.30–3.39 Å
Volume 160.1 Å³ per formula unit, formation energy -0.987 eV/atom

---

LiFe2TiO5
Space group P1 (No. 1), 18 atoms in the conventional cell
Cell: a = 5.227 Å, b = 5.414 Å, c = 7.517 Å, α = 81.49 °, β = 69.69 °, γ = 64.81 °
Li ×1 at 0.9702 0.9762 0.9897; neighbours 5 O at 1.99–2.11 Å
Li ×1 at 0.7043 0.4914 0.6035; neighbours 6 O at 2.00–2.26 Å
Ti ×1 at 0.8245 0.9686 0.4155; neighbours 6 O at 1.81–2.21 Å
Ti ×1 at 0.1307 0.4806 0.7743; neighbours 6 O at 1.84–2.23 Å, 1 Fe at 2.78 Å
Fe ×1 at 0.8428 0.4736 0.2127; neighbours 5 O at 1.96–2.08 Å
Fe ×1 at 0.4929 0.5209 0.0075; neighbours 6 O at 1.99–2.08 Å
Fe ×1 at 0.2185 0.0101 0.6118; neighbours 6 O at 1.97–2.40 Å, 1 Ti at 2.78 Å
Fe ×1 at 0.4071 0.0197 0.1823; neighbours 6 O at 1.96–2.11 Å
O ×1 at 0.7320 0.7405 0.0004; neighbours 3 Fe at 1.96–2.05 Å, 1 Li at 2.11 Å, 1 Ti at 2.23 Å
O ×1 at 0.9629 0.7416 0.5940; neighbours 2 Ti at 1.81–1.95 Å, 1 Li at 2.26 Å, 1 Fe at 2.40 Å
O ×1 at 0.5923 0.7798 0.3899; neighbours 1 Ti at 1.96 Å, 3 Fe at 1.96–2.11 Å, 1 Li at 2.12 Å
O ×1 at 0.3158 0.7158 0.7980; neighbours 1 Ti at 1.96 Å, 2 Fe at 1.97–2.03 Å, 2 Li at 1.99–2.03 Å
O ×1 at 0.1606 0.8021 0.1930; neighbours 1 Ti at 1.94 Å, 2 Fe at 1.99–2.06 Å, 1 Li at 2.01 Å
O ×1 at 0.8752 0.2982 0.8100; neighbours 1 Ti at 1.90 Å, 2 Li at 2.00–2.04 Å, 2 Fe at 2.02–2.08 Å
O ×1 at 0.2396 0.3093 0.0120; neighbours 3 Fe at 1.97–2.08 Å, 1 Ti at 2.03 Å
O ×1 at 0.6388 0.2292 0.1976; neighbours 1 Li at 2.01 Å, 3 Fe at 2.02–2.06 Å, 1 Ti at 2.21 Å
O ×1 at 0.4604 0.2407 0.6025; neighbours 2 Ti at 1.84–2.03 Å, 1 Fe at 2.10 Å, 1 Li at 2.23 Å
O ×1 at 0.0294 0.2062 0.4055; neighbours 1 Ti at 1.97 Å, 1 Li at 2.04 Å, 3 Fe at 2.05–2.08 Å
Volume 90.3 Å³ per formula unit, formation energy -2.250 eV/atom

Relaxed crystal structure (±0.7 kcal/mol per atom)

MgDy6Ge2S14
Space group P3 (No. 143), 23 atoms in the conventional cell
Cell: a = 9.803 Å, c = 5.707 Å
Dy ×3 at 0.2272 0.8671 0.7476; neighbours 8 S at 2.74–3.22 Å
Dy ×3 at 0.7750 0.1333 0.2419; neighbours 8 S at 2.72–3.15 Å
Mg ×1 at 0.0000 0.0000 0.5262; neighbours 6 S at 2.56–2.58 Å
Ge ×1 at 0.3333 0.6667 0.1672; neighbours 4 S at 2.17–2.22 Å
Ge ×1 at 0.6667 0.3333 0.6592; neighbours 4 S at 2.17–2.21 Å
S ×3 at 0.4199 0.5180 0.0069; neighbours 1 Ge at 2.22 Å, 3 Dy at 2.77–2.95 Å
S ×3 at 0.5790 0.4812 0.5007; neighbours 1 Ge at 2.21 Å, 3 Dy at 2.78–2.97 Å
S ×3 at 0.9053 0.7473 0.7704; neighbours 1 Mg at 2.58 Å, 4 Dy at 2.74–3.15 Å
S ×3 at 0.0968 0.2525 0.2877; neighbours 1 Mg at 2.56 Å, 4 Dy at 2.72–3.22 Å
S ×1 at 0.3333 0.6667 0.5470; neighbours 1 Ge at 2.17 Å, 3 Dy at 2.88 Å
S ×1 at 0.6667 0.3333 0.0401; neighbours 1 Ge at 2.17 Å, 3 Dy at 2.90 Å
Volume 474.9 Å³ per formula unit, formation energy −990 kcal/mol